## Crystal structures (computed, ±5 kJ/mol per atom)

Mg6LaY
Space group Cmmm (No. 65), 16 atoms in the conventional cell
Cell: a = 9.380 Å, b = 9.420 Å, c = 4.775 Å
La ×2 at 0.0000 0.0000 0.5000; neighbours 12 Mg at 3.32–3.38 Å, 4 Y at 4.69–4.71 Å, 2 La at 4.77 Å
Y ×2 at 0.0000 0.5000 0.5000; neighbours 12 Mg at 3.31 Å, 4 La at 4.69–4.71 Å
Mg ×4 at 0.7500 0.7500 0.5000; neighbours 2 La at 3.32 Å, 2 Y at 3.32 Å, 8 Mg at 3.35 Å
Mg ×4 at 0.7450 0.0000 0.0000; neighbours 8 Mg at 3.26–3.39 Å, 2 Y at 3.31 Å, 2 La at 3.38 Å
Mg ×4 at 0.0000 0.7453 0.0000; neighbours 8 Mg at 3.26–3.39 Å, 2 Y at 3.32 Å, 2 La at 3.38 Å
Volume 211.0 Å³ per formula unit, formation energy -61 kJ/mol

LaMo2SbO9
Space group C2/c (No. 15), 104 atoms in the conventional cell
Cell: a = 13.141 Å, b = 14.569 Å, c = 10.953 Å, β = 123.44 °
La ×4 at 0.0000 0.8765 0.7500; neighbours 8 O at 2.47–2.50 Å
La ×4 at 0.0000 0.6751 0.2500; neighbours 8 O at 2.45–2.52 Å
Sb ×8 at 0.8665 0.4863 0.9624; neighbours 4 O at 1.98–2.31 Å
Mo ×8 at 0.2508 0.3144 0.3012; neighbours 4 O at 1.74–1.82 Å
Mo ×8 at 0.6554 0.6052 0.0294; neighbours 4 O at 1.73–1.82 Å
O ×8 at 0.1910 0.5919 0.4289; neighbours 1 Mo at 1.82 Å, 1 Sb at 2.31 Å, 1 La at 2.49 Å
O ×8 at 0.9132 0.7896 0.0538; neighbours 1 Mo at 1.76 Å, 1 La at 2.45 Å
O ×8 at 0.2029 0.5797 0.6948; neighbours 1 Mo at 1.82 Å, 1 Sb at 1.98 Å
O ×8 at 0.8763 0.7368 0.7174; neighbours 1 Mo at 1.74 Å, 1 La at 2.50 Å
O ×8 at 0.4231 0.5188 0.5976; neighbours 1 Mo at 1.73 Å, 1 La at 2.50 Å
O ×8 at 0.0179 0.4442 0.5987; neighbours 2 Sb at 1.98–2.06 Å, 1 La at 2.50 Å
O ×8 at 0.6459 0.5861 0.1820; neighbours 1 Mo at 1.77 Å, 1 La at 2.47 Å
O ×8 at 0.1435 0.1594 0.5156; neighbours 1 Mo at 1.74 Å, 1 La at 2.50 Å
O ×8 at 0.1827 0.7366 0.2570; neighbours 1 Mo at 1.75 Å, 1 La at 2.52 Å
Volume 218.7 Å³ per formula unit, formation energy -2912 kJ/mol

Li3Fe2P3O12
Space group P1 (No. 1), 40 atoms in the conventional cell
Cell: a = 7.629 Å, b = 8.089 Å, c = 8.502 Å, α = 89.18 °, β = 76.94 °, γ = 75.68 °
Li ×1 at 0.0214 0.4498 0.7629; neighbours 3 O at 1.93–2.01 Å
Li ×1 at 0.3267 0.1435 0.5445; neighbours 4 O at 1.88–1.97 Å
Li ×1 at 0.8679 0.7358 0.2379; neighbours 5 O at 2.03–2.33 Å
Li ×1 at 0.1928 0.8919 0.3889; neighbours 4 O at 1.82–2.12 Å
Li ×1 at 0.9080 0.7955 0.6047; neighbours 3 O at 1.94–2.03 Å
Li ×1 at 0.9497 0.0495 0.1337; neighbours 4 O at 1.88–2.04 Å
Fe ×1 at 0.5758 0.0507 0.1533; neighbours 6 O at 1.92–2.20 Å
Fe ×1 at 0.5242 0.6124 0.2911; neighbours 3 O at 2.05–2.15 Å
Fe ×1 at 0.5044 0.3228 0.7460; neighbours 5 O at 1.92–2.52 Å
Fe ×1 at 0.3079 0.9234 0.9384; neighbours 6 O at 1.89–2.57 Å
P ×1 at 0.6486 0.3264 0.3781; neighbours 3 O at 1.54–1.62 Å
P ×1 at 0.9133 0.1864 0.5871; neighbours 4 O at 1.51–1.62 Å
P ×1 at 0.2412 0.2950 0.0306; neighbours 4 O at 1.51–1.57 Å
P ×1 at 0.7526 0.7543 0.9740; neighbours 4 O at 1.49–1.57 Å
P ×1 at 0.1956 0.5699 0.2652; neighbours 3 O at 1.52–1.66 Å
P ×1 at 0.4077 0.7190 0.6597; neighbours 4 O at 1.49–1.65 Å
O ×1 at 0.7139 0.1801 0.2410; neighbours 1 P at 1.58 Å, 1 Li at 1.88 Å, 1 Fe at 1.92 Å
O ×1 at 0.5009 0.2761 0.5125; neighbours 1 P at 1.54 Å, 1 Li at 1.88 Å, 1 Fe at 2.03 Å
O ×1 at 0.1496 0.1464 0.0390; neighbours 1 P at 1.53 Å, 1 Li at 1.90 Å, 1 Fe at 1.99 Å
O ×1 at 0.9732 0.0025 0.5226; neighbours 1 P at 1.52 Å, 2 Li at 1.82–1.94 Å
O ×1 at 0.0702 0.2590 0.6111; neighbours 1 P at 1.51 Å, 2 Li at 1.91–1.93 Å
O ×1 at 0.7589 0.2096 0.7395; neighbours 1 P at 1.52 Å, 1 Fe at 1.92 Å
O ×1 at 0.4462 0.2323 0.0348; neighbours 1 P at 1.53 Å, 2 Fe at 1.96–2.52 Å
O ×1 at 0.8328 0.3014 0.4493; neighbours 2 P at 1.62 Å
O ×1 at 0.5243 0.8665 0.6544; neighbours 1 O at 1.48 Å, 1 P at 1.65 Å, 1 Fe at 2.57 Å
O ×1 at 0.7426 0.6162 0.1005; neighbours 1 P at 1.54 Å, 1 Fe at 2.05 Å, 1 Li at 2.05 Å
O ×1 at 0.5522 0.8699 0.3060; neighbours 1 O at 1.49 Å, 2 Fe at 1.96–2.15 Å, 1 Li at 2.33 Å
O ×1 at 0.8596 0.6834 0.8091; neighbours 1 P at 1.49 Å, 2 Li at 1.95–1.97 Å
O ×1 at 0.1374 0.4087 0.1886; neighbours 2 P at 1.57–1.66 Å
O ×1 at 0.3980 0.0282 0.7338; neighbours 1 O at 1.48 Å, 1 Li at 1.96 Å, 1 Fe at 1.98 Å
O ×1 at 0.2311 0.3899 0.8768; neighbours 1 P at 1.51 Å, 1 Li at 2.01 Å, 1 Fe at 2.07 Å
O ×1 at 0.3833 0.0159 0.3353; neighbours 1 O at 1.49 Å, 2 Li at 1.93–1.97 Å, 1 Fe at 1.95 Å
O ×1 at 0.3438 0.7130 0.5038; neighbours 1 P at 1.52 Å, 1 Li at 2.01 Å, 1 Fe at 2.05 Å
O ×1 at 0.5484 0.8627 0.9827; neighbours 1 P at 1.57 Å, 2 Fe at 1.90–2.20 Å
O ×1 at 0.1473 0.6849 0.1097; neighbours 1 O at 1.47 Å, 1 P at 1.66 Å, 1 Li at 2.10 Å
O ×1 at 0.0265 0.6493 0.3983; neighbours 1 P at 1.52 Å, 2 Li at 2.03 Å
O ×1 at 0.1706 0.8534 0.1491; neighbours 1 O at 1.47 Å, 1 Fe at 2.01 Å, 2 Li at 2.04–2.12 Å
O ×1 at 0.8270 0.8935 0.0453; neighbours 1 P at 1.56 Å, 2 Li at 1.99–2.09 Å, 1 Fe at 2.04 Å
O ×1 at 0.5421 0.5596 0.6885; neighbours 1 P at 1.49 Å, 1 Fe at 2.04 Å
O ×1 at 0.2407 0.7792 0.8018; neighbours 1 P at 1.53 Å, 1 Fe at 1.89 Å
Volume 247.4 Å³ per formula unit, formation energy -3783 kJ/mol

PrAs3
Space group Pm-3m (No. 221), 4 atoms in the conventional cell
Cell: a = 4.370 Å
Pr ×1 at 0.0000 0.0000 0.0000; neighbours 12 As at 3.09 Å, 6 Pr at 4.37 Å
As ×3 at 0.0000 0.5000 0.5000; neighbours 4 Pr at 3.09 Å
Volume 83.5 Å³ per formula unit, formation energy -254 kJ/mol

Na7Al3TaSi3P3O24
Space group P1 (No. 1), 123 atoms in the conventional cell
Cell: a = 8.671 Å, b = 8.671 Å, c = 21.276 Å, α = 89.95 °, β = 89.80 °, γ = 60.21 °
Na: neighbours 6 to 9 O at 2.24–3.03 Å
Ta: neighbours 6 O at 1.86–2.08 Å
Al: neighbours 6 O at 1.79–2.12 Å
Si: neighbours 4 O at 1.59–1.73 Å
P: neighbours 4 O at 1.50–1.58 Å
O: neighbours 0 to 1 P at 1.50–1.58 Å, 0 to 1 Al at 1.79–2.12 Å, 0 to 3 Na at 2.24–3.03 Å, 0 to 1 Si at 1.59–1.73 Å, 0 to 1 Ta at 1.86–2.08 Å
Volume 462.7 Å³ per formula unit, formation energy -11354 kJ/mol

Co2O3F
Space group P1 (No. 1), 24 atoms in the conventional cell
Cell: a = 4.410 Å, b = 5.740 Å, c = 8.948 Å, α = 71.33 °, β = 88.66 °, γ = 89.98 °
Co ×1 at 0.5292 0.3697 0.7631; neighbours 5 O at 1.80–1.87 Å, 1 F at 1.88 Å
Co ×1 at 0.4815 0.8785 0.7398; neighbours 5 O at 1.81–1.87 Å, 1 F at 2.03 Å
Co ×1 at 0.4885 0.6187 0.2511; neighbours 5 O at 1.82–1.91 Å, 1 F at 1.93 Å
Co ×1 at 0.4731 0.1362 0.2410; neighbours 4 O at 1.80–1.89 Å, 2 F at 1.86–1.93 Å
Co ×1 at 0.0093 0.4957 0.0037; neighbours 5 O at 1.83–1.88 Å, 1 F at 1.93 Å
Co ×1 at 0.9939 0.2526 0.4994; neighbours 4 O at 1.82–1.88 Å, 2 F at 1.99–2.01 Å
Co ×1 at 0.0297 0.0064 0.9948; neighbours 4 O at 1.77–1.86 Å, 2 F at 1.92–1.96 Å
Co ×1 at 0.9977 0.7476 0.4981; neighbours 4 O at 1.83–1.87 Å, 2 F at 1.99 Å
O ×1 at 0.1688 0.6964 0.1112; neighbours 3 Co at 1.86 Å
O ×1 at 0.1744 0.9483 0.6014; neighbours 3 Co at 1.81–1.88 Å
O ×1 at 0.1501 0.1916 0.1158; neighbours 3 Co at 1.80–1.83 Å
O ×1 at 0.3476 0.0663 0.8626; neighbours 3 Co at 1.77–1.86 Å
O ×1 at 0.3124 0.8227 0.3537; neighbours 3 Co at 1.83–1.89 Å
O ×1 at 0.3388 0.5699 0.8649; neighbours 3 Co at 1.85–1.87 Å
O ×1 at 0.3128 0.3227 0.3550; neighbours 3 Co at 1.82–1.84 Å
O ×1 at 0.6836 0.1768 0.6458; neighbours 3 Co at 1.82–1.87 Å
O ×1 at 0.6830 0.6768 0.6458; neighbours 3 Co at 1.85 Å
O ×1 at 0.6625 0.4324 0.1378; neighbours 3 Co at 1.84–1.88 Å
O ×1 at 0.8154 0.5516 0.3950; neighbours 3 Co at 1.86–1.91 Å
O ×1 at 0.8457 0.3027 0.8941; neighbours 3 Co at 1.80–1.85 Å
F ×1 at 0.2039 0.4378 0.6236; neighbours 3 Co at 1.88–2.01 Å
F ×1 at 0.6701 0.9321 0.1344; neighbours 3 Co at 1.93–1.96 Å
F ×1 at 0.7915 0.0589 0.3805; neighbours 3 Co at 1.86–1.99 Å
F ×1 at 0.8365 0.8077 0.8873; neighbours 3 Co at 1.92–2.03 Å
Volume 53.6 Å³ per formula unit, formation energy -712 kJ/mol

* * *

## Crystal structures (±0.07 eV/atom)

Cu2FeGeSe4
Space group I-42m (No. 121), 16 atoms in the conventional cell
Cell: a = 5.602 Å, c = 11.003 Å
Fe ×2 at 0.5000 0.5000 0.0000
Cu ×4 at 0.0000 0.5000 0.7500
Ge ×2 at 0.5000 0.5000 0.5000
Se ×8 at 0.7431 0.2569 0.6270
Volume 172.7 Å³ per formula unit, formation energy −0.378 eV/atom
Same arrangement of atoms: Cu2HgGeS4, Cu2ZnSiTe4, Cu2HgSnS4, CoCu2SiS4

Li3VOF5
Space group P1 (No. 1), 40 atoms in the conventional cell
Cell: a = 4.923 Å, b = 8.451 Å, c = 9.536 Å, α = 90.55 °, β = 90.69 °, γ = 90.37 °
Li ×1 at 0.5360 0.5421 0.8859
Li ×1 at 0.9782 0.1378 0.8695
Li ×1 at 0.5095 0.9510 0.8417
Li ×1 at 0.9859 0.4532 0.6636
Li ×1 at 0.4890 0.6395 0.6292
Li ×1 at 0.9990 0.0288 0.6132
Li ×1 at 0.4995 0.9616 0.3907
Li ×1 at 0.9818 0.3679 0.3750
Li ×1 at 0.4849 0.5541 0.3433
Li ×1 at 0.9883 0.0510 0.1518
Li ×1 at 0.4924 0.8523 0.1287
Li ×1 at 0.0039 0.4458 0.1093
V ×1 at 0.0303 0.7578 0.8968
V ×1 at 0.4787 0.2578 0.6137
V ×1 at 0.9773 0.7430 0.3851
V ×1 at 0.4946 0.2404 0.1242
O ×1 at 0.1642 0.9024 0.9929
O ×1 at 0.1459 0.5996 0.9721
O ×1 at 0.2127 0.2569 0.5129
O ×1 at 0.7116 0.7445 0.4833
F ×1 at 0.6783 0.7549 0.9768
F ×1 at 0.8542 0.9341 0.7727
F ×1 at 0.3010 0.7682 0.7576
F ×1 at 0.8101 0.6172 0.7542
F ×1 at 0.3204 0.1091 0.7457
F ×1 at 0.8143 0.2683 0.7382
F ×1 at 0.3567 0.4390 0.7275
F ×1 at 0.6727 0.0897 0.5228
F ×1 at 0.6915 0.4145 0.5102
F ×1 at 0.1908 0.5875 0.4885
F ×1 at 0.1729 0.9114 0.4775
F ×1 at 0.8498 0.5632 0.2703
F ×1 at 0.3130 0.7376 0.2641
F ×1 at 0.8161 0.8915 0.2523
F ×1 at 0.3062 0.3947 0.2439
F ×1 at 0.8156 0.2358 0.2389
F ×1 at 0.3490 0.0649 0.2279
F ×1 at 0.6562 0.4081 0.0225
F ×1 at 0.1645 0.2423 0.0182
F ×1 at 0.6741 0.0803 0.0071
Volume 99.2 Å³ per formula unit, formation energy −3.059 eV/atom

ThNi2Si2
Space group I4/mmm (No. 139), 10 atoms in the conventional cell
Cell: a = 4.058 Å, c = 9.532 Å
Th ×2 at 0.5000 0.5000 0.5000
Si ×4 at 0.5000 0.5000 0.1291
Ni ×4 at 0.5000 0.0000 0.2500
Volume 78.5 Å³ per formula unit, formation energy −0.888 eV/atom
Same arrangement of atoms: UFe2Si2, PrCu2Ge2, DyRu2Ge2, HoRu2Si2

Li5VP3O11
Space group P-1 (No. 2), 40 atoms in the conventional cell
Cell: a = 5.211 Å, b = 8.437 Å, c = 9.473 Å, α = 84.73 °, β = 89.19 °, γ = 85.83 °
Li ×2 at 0.7774 0.6738 0.6532
Li ×2 at 0.7029 0.3860 0.1691
Li ×2 at 0.6932 0.6304 0.3248
Li ×2 at 0.8151 0.3895 0.8384
Li ×2 at 0.4847 0.9742 0.1501
V ×1 at 0.0000 0.0000 0.0000
V ×1 at 0.5000 0.0000 0.5000
P ×2 at 0.9837 0.0655 0.6829
P ×2 at 0.7953 0.7066 0.9813
P ×2 at 0.7378 0.3416 0.5185
O ×2 at 0.0738 0.7460 0.9407
O ×2 at 0.9783 0.2233 0.5741
O ×2 at 0.8562 0.1262 0.8155
O ×2 at 0.7962 0.6069 0.1258
O ×2 at 0.8416 0.4191 0.3818
O ×2 at 0.7314 0.9820 0.3035
O ×2 at 0.8238 0.9428 0.6289
O ×2 at 0.6741 0.4448 0.6386
O ×2 at 0.6729 0.6215 0.8661
O ×2 at 0.6563 0.8724 0.9980
O ×2 at 0.4930 0.7539 0.5022
Volume 206.8 Å³ per formula unit, formation energy −2.584 eV/atom